Crystal structures (calculated, ±1.2 kcal/mol per atom)

CoH2C2N4
Space group Pnnm (No. 58), 18 atoms in the conventional cell
Cell: a = 6.578 Å, b = 8.723 Å, c = 3.241 Å
Co ×2 at 0.0000 0.0000 0.0000; neighbours 6 N at 2.09–2.18 Å
H ×4 at 0.8057 0.4322 0.0000; neighbours 1 N at 1.02 Å
C ×4 at 0.1704 0.3471 0.0000; neighbours 2 N at 1.17–1.31 Å
N ×4 at 0.2819 0.4716 0.0000; neighbours 1 H at 1.02 Å, 1 C at 1.31 Å, 2 Co at 2.18 Å
N ×4 at 0.0784 0.2325 0.0000; neighbours 1 C at 1.17 Å, 1 Co at 2.09 Å
Volume 93.0 Å³ per formula unit, formation energy 21 kcal/mol

Na2Co2H72Si8C24N4O
Space group P-1 (No. 2), 113 atoms in the conventional cell
Cell: a = 8.830 Å, b = 10.423 Å, c = 12.552 Å, α = 97.16 °, β = 108.80 °, γ = 98.52 °
Na ×2 at 0.5808 0.7256 0.5581; neighbours 1 O at 2.30 Å, 2 N at 2.51–2.56 Å
Co ×2 at 0.3868 0.5171 0.3530; neighbours 1 O at 1.84 Å, 2 N at 1.97 Å
Si ×2 at 0.5930 0.7486 0.2916; neighbours 1 N at 1.72 Å, 3 C at 1.87 Å
Si ×2 at 0.2839 0.7888 0.3408; neighbours 1 N at 1.71 Å, 3 C at 1.87–1.89 Å
Si ×2 at 0.0539 0.3129 0.2496; neighbours 1 N at 1.73 Å, 3 C at 1.87 Å
Si ×2 at 0.3195 0.2857 0.1516; neighbours 1 N at 1.73 Å, 3 C at 1.88 Å
H ×2 at 0.7270 0.5611 0.3456; neighbours 1 C at 1.09 Å
H ×2 at 0.6143 0.5284 0.1970; neighbours 1 C at 1.09 Å
H ×2 at 0.8028 0.6399 0.2517; neighbours 1 C at 1.09 Å
H ×2 at 0.4902 0.9077 0.1639; neighbours 1 C at 1.09 Å
H ×2 at 0.6321 0.8293 0.1240; neighbours 1 C at 1.09 Å
H ×2 at 0.4289 0.7437 0.0876; neighbours 1 C at 1.09 Å
H ×2 at 0.8245 0.8363 0.4753; neighbours 1 C at 1.10 Å
H ×2 at 0.8553 0.9121 0.3647; neighbours 1 C at 1.09 Å
H ×2 at 0.7210 0.9636 0.4307; neighbours 1 C at 1.09 Å
H ×2 at 0.3601 0.9914 0.2668; neighbours 1 C at 1.09 Å
H ×2 at 0.2462 0.0187 0.3569; neighbours 1 C at 1.09 Å
H ×2 at 0.4579 0.0158 0.4168; neighbours 1 C at 1.09 Å
H ×2 at 0.0417 0.6268 0.2042; neighbours 1 C at 1.09 Å
H ×2 at 0.0048 0.7893 0.2093; neighbours 1 C at 1.09 Å
H ×2 at 0.1283 0.7357 0.1334; neighbours 1 C at 1.09 Å
H ×2 at 0.3180 0.8314 0.5498; neighbours 1 C at 1.09 Å
H ×2 at 0.1118 0.8015 0.4639; neighbours 1 C at 1.09 Å
H ×2 at 0.2137 0.6688 0.4843; neighbours 1 C at 1.09 Å
H ×2 at 0.0285 0.5191 0.3619; neighbours 1 C at 1.09 Å
H ×2 at 0.9064 0.3785 0.3770; neighbours 1 C at 1.09 Å
H ×2 at 0.1178 0.4155 0.4545; neighbours 1 C at 1.09 Å
H ×2 at 0.8714 0.2588 0.0453; neighbours 1 C at 1.09 Å
H ×2 at 0.8068 0.3776 0.1241; neighbours 1 C at 1.09 Å
H ×2 at 0.9742 0.4253 0.0802; neighbours 1 C at 1.09 Å
H ×2 at 0.0288 0.1125 0.3398; neighbours 1 C at 1.09 Å
H ×2 at 0.8422 0.1252 0.2398; neighbours 1 C at 1.09 Å
H ×2 at 0.9900 0.0655 0.1915; neighbours 1 C at 1.09 Å
H ×2 at 0.3476 0.5078 0.0946; neighbours 1 C at 1.09 Å
H ×2 at 0.3935 0.3904 0.0015; neighbours 1 C at 1.09 Å
H ×2 at 0.1892 0.3910 0.9895; neighbours 1 C at 1.09 Å
H ×2 at 0.5310 0.1661 0.2520; neighbours 1 C at 1.09 Å
H ×2 at 0.5799 0.2318 0.1424; neighbours 1 C at 1.09 Å
H ×2 at 0.6180 0.3354 0.2741; neighbours 1 C at 1.09 Å
H ×2 at 0.0642 0.1323 0.0181; neighbours 1 C at 1.09 Å
H ×2 at 0.2402 0.0936 0.9955; neighbours 1 C at 1.09 Å
H ×2 at 0.1884 0.0459 0.1111; neighbours 1 C at 1.09 Å
C ×2 at 0.6915 0.6055 0.2690; neighbours 3 H at 1.09 Å, 1 Si at 1.87 Å
C ×2 at 0.5291 0.8135 0.1544; neighbours 3 H at 1.09 Å, 1 Si at 1.88 Å
C ×2 at 0.7625 0.8773 0.4006; neighbours 3 H at 1.09 Å, 1 Si at 1.88 Å
C ×2 at 0.3444 0.9716 0.3462; neighbours 3 H at 1.09 Å, 1 Si at 1.89 Å
C ×2 at 0.0971 0.7295 0.2103; neighbours 3 H at 1.09 Å, 1 Si at 1.87 Å
C ×2 at 0.2274 0.7709 0.4713; neighbours 3 H at 1.09 Å, 1 Si at 1.88 Å
C ×2 at 0.0256 0.4165 0.3721; neighbours 3 H at 1.09 Å, 1 Si at 1.87 Å
C ×2 at 0.9144 0.3472 0.1121; neighbours 3 H at 1.09 Å, 1 Si at 1.88 Å
C ×2 at 0.9734 0.1374 0.2557; neighbours 3 H at 1.09 Å, 1 Si at 1.88 Å
C ×2 at 0.3133 0.4051 0.0506; neighbours 3 H at 1.09 Å, 1 Si at 1.88 Å
C ×2 at 0.5318 0.2530 0.2113; neighbours 3 H at 1.09 Å, 1 Si at 1.88 Å
C ×2 at 0.1904 0.1247 0.0616; neighbours 3 H at 1.09 Å, 1 Si at 1.88 Å
N ×2 at 0.4370 0.7047 0.3423; neighbours 2 Si at 1.71 Å, 1 Co at 1.97 Å, 1 Na at 2.56 Å
N ×2 at 0.2573 0.3438 0.2625; neighbours 2 Si at 1.73 Å, 1 Co at 1.98 Å, 1 Na at 2.51 Å
O ×1 at 0.5000 0.5000 0.5000; neighbours 2 Co at 1.84 Å, 2 Na at 2.30 Å
Volume 1063.0 Å³ per formula unit, formation energy -724 kcal/mol

CoNiH12C4N4O6
Space group Pnma (No. 62), 112 atoms in the conventional cell
Cell: a = 11.788 Å, b = 13.967 Å, c = 7.124 Å
Co ×4 at 0.0000 0.5000 0.5000; neighbours 4 N at 2.09 Å, 2 O at 2.12 Å
Ni ×4 at 0.0708 0.7500 0.0098; neighbours 4 C at 1.85 Å
H ×8 at 0.7761 0.5205 0.4738; neighbours 1 O at 0.98 Å
H ×4 at 0.3194 0.7500 0.8290; neighbours 1 O at 0.99 Å
H ×8 at 0.6063 0.4442 0.4792; neighbours 1 O at 0.96 Å
H ×8 at 0.8287 0.6263 0.4718; neighbours 1 O at 0.98 Å
H ×8 at 0.6661 0.4375 0.6726; neighbours 1 O at 0.98 Å
H ×8 at 0.7221 0.3063 0.4604; neighbours 1 O at 0.97 Å
H ×4 at 0.4270 0.7500 0.9533; neighbours 1 O at 0.97 Å
C ×8 at 0.0762 0.6562 0.1933; neighbours 1 N at 1.16 Å, 1 Ni at 1.85 Å
C ×8 at 0.0501 0.6569 0.8278; neighbours 1 N at 1.16 Å, 1 Ni at 1.85 Å
N ×8 at 0.0684 0.5971 0.3072; neighbours 1 C at 1.16 Å, 1 Co at 2.09 Å
N ×8 at 0.9712 0.4006 0.2848; neighbours 1 C at 1.16 Å, 1 Co at 2.10 Å
O ×8 at 0.8399 0.5601 0.4303; neighbours 2 H at 0.98 Å, 1 Co at 2.12 Å
O ×8 at 0.6791 0.4342 0.5374; neighbours 2 H at 0.96 Å
O ×4 at 0.3452 0.7500 0.9617; neighbours 2 H at 0.97–0.99 Å
O ×4 at 0.7348 0.2500 0.3838; neighbours 2 H at 0.97 Å
Volume 293.2 Å³ per formula unit, formation energy -399 kcal/mol

CoH7C4N2O6
Space group P1 (No. 1), 80 atoms in the conventional cell
Cell: a = 8.420 Å, b = 9.256 Å, c = 11.427 Å, α = 90.52 °, β = 90.10 °, γ = 90.07 °
Co: neighbours 1 C at 1.98 Å, 4 O at 1.98–2.03 Å
H: neighbours 0 to 1 N at 1.01 Å, 0 to 1 C at 1.09 Å
C: neighbours 0 to 1 H at 1.09 Å, 1 to 2 O at 1.16–1.30 Å, 0 to 1 N at 1.31–1.40 Å, 0 to 1 Co at 1.98 Å
N: neighbours 2 H at 1.01 Å, 1 C at 1.31–1.40 Å
O: neighbours 1 C at 1.16–1.30 Å, 0 to 1 Co at 1.98–2.03 Å
Volume 222.7 Å³ per formula unit, formation energy -319 kcal/mol

CoH20C22N10O6
Space group P2/c (No. 13), 118 atoms in the conventional cell
Cell: a = 7.186 Å, b = 11.344 Å, c = 15.067 Å, β = 101.47 °
Co ×2 at 0.5000 0.6541 0.7500; neighbours 2 O at 2.08 Å, 4 N at 2.12–2.15 Å
H ×4 at 0.5548 0.6783 0.9311; neighbours 1 O at 0.99 Å
H ×4 at 0.3326 0.6715 0.8926; neighbours 1 O at 0.98 Å
H ×4 at 0.6689 0.4577 0.8772; neighbours 1 C at 1.08 Å
H ×4 at 0.6748 0.2404 0.8842; neighbours 1 C at 1.08 Å
H ×4 at 0.5680 0.0691 0.8960; neighbours 1 C at 1.08 Å
H ×4 at 0.5699 0.8538 0.8892; neighbours 1 C at 1.08 Å
H ×4 at 0.2153 0.1087 0.9749; neighbours 1 C at 1.08 Å
H ×4 at 0.0241 0.1020 0.8221; neighbours 1 C at 1.08 Å
H ×4 at 0.1184 0.4763 0.8031; neighbours 1 C at 1.08 Å
H ×4 at 0.3026 0.4672 0.9585; neighbours 1 C at 1.08 Å
C ×4 at 0.5937 0.4058 0.8211; neighbours 1 H at 1.08 Å, 1 N at 1.34 Å, 1 C at 1.38 Å
C ×4 at 0.5965 0.2839 0.8244; neighbours 1 H at 1.08 Å, 2 C at 1.38 Å
C ×2 at 0.5000 0.2201 0.7500; neighbours 3 C at 1.40–1.48 Å
C ×2 at 0.5000 0.0900 0.7500; neighbours 3 C at 1.39–1.48 Å
C ×4 at 0.5383 0.0263 0.8307; neighbours 1 H at 1.08 Å, 2 C at 1.38 Å
C ×4 at 0.5386 0.9045 0.8275; neighbours 1 H at 1.08 Å, 1 N at 1.34 Å, 1 C at 1.38 Å
C ×4 at 0.1911 0.1891 0.9354; neighbours 1 H at 1.08 Å, 1 N at 1.34 Å, 1 C at 1.39 Å
C ×4 at 0.0834 0.1856 0.8481; neighbours 1 H at 1.08 Å, 2 C at 1.39 Å
C ×4 at 0.0541 0.2892 0.7972; neighbours 3 C at 1.40–1.48 Å
C ×4 at 0.1321 0.3929 0.8386; neighbours 1 H at 1.08 Å, 2 C at 1.39 Å
C ×4 at 0.2371 0.3880 0.9263; neighbours 1 H at 1.08 Å, 1 N at 1.34 Å, 1 C at 1.39 Å
C ×4 at 0.9342 0.6963 0.8514; neighbours 2 N at 1.16–1.32 Å
N ×4 at 0.1141 0.8421 0.9201; neighbours 2 O at 1.23 Å, 1 N at 1.37 Å
N ×4 at 0.7957 0.6612 0.8053; neighbours 1 C at 1.16 Å, 1 Co at 2.12 Å
N ×4 at 0.0980 0.7237 0.9041; neighbours 1 C at 1.32 Å, 1 N at 1.37 Å
N ×2 at 0.5000 0.4666 0.7500; neighbours 2 C at 1.34 Å, 1 Co at 2.13 Å
N ×2 at 0.5000 0.8432 0.7500; neighbours 2 C at 1.34 Å, 1 Co at 2.15 Å
N ×4 at 0.2689 0.2883 0.9744; neighbours 2 C at 1.34 Å
O ×4 at 0.9843 0.9097 0.8877; neighbours 1 N at 1.23 Å
O ×4 at 0.2649 0.8741 0.9682; neighbours 1 N at 1.23 Å
O ×4 at 0.4560 0.6450 0.8822; neighbours 2 H at 0.98 Å, 1 Co at 2.08 Å
Volume 601.8 Å³ per formula unit, formation energy -87 kcal/mol

CoH10C4N4O6
Space group C2/c (No. 15), 400 atoms in the conventional cell
Cell: a = 16.847 Å, b = 16.521 Å, c = 15.133 Å, β = 122.50 °
Co ×8 at 0.7515 0.0063 0.4970; neighbours 6 O at 2.07–2.12 Å
Co ×8 at 0.4964 0.2480 0.5027; neighbours 6 O at 2.08–2.14 Å
H ×8 at 0.5574 0.0990 0.1639; neighbours 1 N at 1.01 Å
H ×8 at 0.5079 0.0072 0.1008; neighbours 1 N at 1.01 Å
H ×8 at 0.6467 0.8890 0.3237; neighbours 1 N at 1.01 Å
H ×8 at 0.5603 0.8893 0.1889; neighbours 1 N at 1.01 Å
H ×8 at 0.5084 0.4726 0.8290; neighbours 1 N at 1.01 Å
H ×8 at 0.4507 0.4485 0.8924; neighbours 1 N at 1.01 Å
H ×8 at 0.7912 0.9642 0.8081; neighbours 1 N at 1.01 Å
H ×8 at 0.7244 0.9765 0.6719; neighbours 1 N at 1.01 Å
H ×8 at 0.6872 0.2601 0.9035; neighbours 1 N at 1.01 Å
H ×8 at 0.5655 0.2720 0.8364; neighbours 1 N at 1.02 Å
H ×8 at 0.2611 0.7444 0.8181; neighbours 1 N at 1.01 Å
H ×8 at 0.6966 0.2451 0.6808; neighbours 1 N at 1.01 Å
H ×8 at 0.2960 0.2485 0.1078; neighbours 1 N at 1.01 Å
H ×8 at 0.3418 0.1557 0.1691; neighbours 1 N at 1.02 Å
H ×8 at 0.4204 0.3654 0.3325; neighbours 1 N at 1.01 Å
H ×8 at 0.8393 0.8648 0.1962; neighbours 1 N at 1.01 Å
H ×8 at 0.3862 0.6477 0.5642; neighbours 1 C at 1.10 Å
H ×8 at 0.5905 0.1100 0.4529; neighbours 1 C at 1.09 Å
H ×8 at 0.9037 0.9055 0.5061; neighbours 1 C at 1.09 Å
H ×8 at 0.6734 0.8494 0.5462; neighbours 1 C at 1.10 Å
C ×8 at 0.6077 0.9995 0.2571; neighbours 1 O at 1.26 Å, 2 N at 1.34 Å
C ×8 at 0.8656 0.9774 0.7374; neighbours 1 O at 1.26 Å, 2 N at 1.34 Å
C ×8 at 0.4023 0.6107 0.5155; neighbours 1 H at 1.10 Å, 2 O at 1.25 Å
C ×8 at 0.6493 0.1466 0.5114; neighbours 1 H at 1.09 Å, 2 O at 1.26 Å
C ×8 at 0.6209 0.2662 0.7450; neighbours 1 O at 1.26 Å, 2 N at 1.34 Å
C ×8 at 0.3921 0.2548 0.2639; neighbours 1 O at 1.26 Å, 2 N at 1.34 Å
C ×8 at 0.8456 0.8624 0.4757; neighbours 1 H at 1.09 Å, 2 O at 1.26 Å
C ×8 at 0.6158 0.8933 0.5072; neighbours 1 H at 1.10 Å, 2 O at 1.26 Å
N ×8 at 0.5580 0.0376 0.1647; neighbours 2 H at 1.01 Å, 1 C at 1.34 Å
N ×8 at 0.6004 0.9190 0.2575; neighbours 2 H at 1.01 Å, 1 C at 1.34 Å
N ×8 at 0.9484 0.9723 0.8293; neighbours 2 H at 1.01 Å, 1 C at 1.34 Å
N ×8 at 0.7873 0.9735 0.7399; neighbours 2 H at 1.01 Å, 1 C at 1.34 Å
N ×8 at 0.6256 0.2703 0.8360; neighbours 2 H at 1.01 Å, 1 C at 1.34 Å
N ×8 at 0.7018 0.2588 0.7490; neighbours 2 H at 1.01 Å, 1 C at 1.34 Å
N ×8 at 0.3452 0.2171 0.1709; neighbours 2 H at 1.01 Å, 1 C at 1.34 Å
N ×8 at 0.3831 0.3353 0.2640; neighbours 2 H at 1.01 Å, 1 C at 1.34 Å
O ×8 at 0.6607 0.0396 0.3396; neighbours 1 C at 1.26 Å, 1 Co at 2.10 Å
O ×8 at 0.8629 0.9890 0.6535; neighbours 1 C at 1.26 Å, 1 Co at 2.11 Å
O ×8 at 0.8546 0.0482 0.4732; neighbours 1 C at 1.25 Å, 1 Co at 2.07 Å
O ×8 at 0.7314 0.1219 0.5434; neighbours 1 C at 1.26 Å, 1 Co at 2.12 Å
O ×8 at 0.7680 0.8874 0.4584; neighbours 1 C at 1.26 Å, 1 Co at 2.11 Å
O ×8 at 0.6358 0.9656 0.5008; neighbours 1 C at 1.26 Å, 1 Co at 2.09 Å
O ×8 at 0.4427 0.2151 0.3472; neighbours 1 C at 1.26 Å, 1 Co at 2.09 Å
O ×8 at 0.5423 0.2705 0.6595; neighbours 1 C at 1.26 Å, 1 Co at 2.10 Å
O ×8 at 0.3604 0.2907 0.4595; neighbours 1 C at 1.26 Å, 1 Co at 2.14 Å
O ×8 at 0.5334 0.8689 0.4720; neighbours 1 C at 1.26 Å, 1 Co at 2.08 Å
O ×8 at 0.4685 0.6330 0.5054; neighbours 1 C at 1.26 Å, 1 Co at 2.08 Å
O ×8 at 0.6318 0.2108 0.5422; neighbours 1 C at 1.26 Å, 1 Co at 2.11 Å
Volume 222.0 Å³ per formula unit, formation energy -419 kcal/mol